# Lowest-energy products of mixtures of solids, 0 K (calculated, machine-learned potential)

Ga2O3 + Ta2O5: no products of lower energy found
PbI2 + GaI3: no products of lower energy found
B2S3 + 3 Zn → 2 B + 3 ZnS   -329 ± 30 kJ/mol
Dy2S3 + Gd2S3: no products of lower energy found
CrBr3 + BaBr2: no products of lower energy found
Sb2Te3 + 2 Bi → 2 Sb + Bi2Te3   -27 ± 30 kJ/mol

BeF2 + Pt: no products of lower energy found

WTe2 + 10 Cr2Te3 ⟶ W + 4 Cr5Te8
Formation energies (kJ/mol): WTe2 −45.0; Cr2Te3 −170.8; W 0.0; Cr5Te8 −439.9.
ΔE = 1×(0.0) + 4×(−439.9) − 1×(−45.0) − 10×(−170.8) ≈ −7 ± 150 kJ/mol

As2Te3 + 15 Cr2Te3 ⟶ 2 As + 6 Cr5Te8
Formation energies (kJ/mol): As2Te3 −3.88; Cr2Te3 −170.76; As 0.00; Cr5Te8 −439.87.
ΔE = 2×(0.00) + 6×(−439.87) − 1×(−3.88) − 15×(−170.76) ≈ −74 ± 150 kJ/mol

AsCl5 + PaCl5: no products of lower energy found

Ga2S3 + PdS: no products of lower energy found

Sc2O3 + HfO2: no products of lower energy found

CdSe + Be -> Cd + BeSe   -14 ± 3 kcal/mol
SmN + Mn: no products of lower energy found
Na2Se + BaSe: no products of lower energy found
HfF4 + GaF3: no products of lower energy found
3 TlF + 3 IrF4 -> Ir + 2 IrF3 + 3 TlF3   -73 ± 10 kcal/mol
K2Te + Ag: no products of lower energy found
TlI + Pt: no products of lower energy found
ZnO + Sr -> Zn + SrO   -58 ± 1.4 kcal/mol